# Crystal structure (computed, ±0.7 kcal/mol per atom)

Sr9TmV7O28
Space group R3c (No. 161), 270 atoms in the conventional cell
Cell: a = 11.156 Å, c = 39.615 Å
Sr ×18 at 0.8655 0.7218 0.5675; neighbours 8 O at 2.45–3.03 Å
Sr ×18 at 0.1870 0.7941 0.3416; neighbours 9 O at 2.56–2.91 Å
Sr ×18 at 0.1282 0.2862 0.4347; neighbours 8 O at 2.49–2.86 Å
Tm ×6 at 0.0000 0.0000 0.5002; neighbours 6 O at 2.20–2.23 Å
V ×18 at 0.8599 0.6865 0.3652; neighbours 4 O at 1.68–1.77 Å
V ×18 at 0.8096 0.1547 0.4682; neighbours 4 O at 1.69–1.74 Å
V ×6 at 0.6667 0.3333 0.5614; neighbours 4 O at 1.70–1.72 Å
O ×18 at 0.1945 0.5098 0.4063; neighbours 1 V at 1.72 Å, 3 Sr at 2.49–2.91 Å
O ×18 at 0.9402 0.5200 0.6584; neighbours 1 V at 1.68 Å, 2 Sr at 2.52–2.83 Å
O ×18 at 0.4944 0.2476 0.3699; neighbours 1 V at 1.77 Å, 1 Tm at 2.20 Å, 2 Sr at 2.63–2.67 Å
O ×18 at 0.2768 0.2816 0.3881; neighbours 1 V at 1.72 Å, 3 Sr at 2.50–2.63 Å
O ×18 at 0.8161 0.6187 0.5098; neighbours 1 V at 1.69 Å, 3 Sr at 2.49–2.73 Å
O ×18 at 0.6444 0.0457 0.4550; neighbours 1 V at 1.70 Å, 3 Sr at 2.57–2.86 Å
O ×18 at 0.2606 0.7611 0.6282; neighbours 1 V at 1.74 Å, 1 Tm at 2.23 Å, 2 Sr at 2.61–2.66 Å
O ×6 at 0.3333 0.6667 0.3517; neighbours 1 V at 1.70 Å, 3 Sr at 2.68 Å
O ×18 at 0.2271 0.2495 0.6154; neighbours 1 V at 1.69 Å, 3 Sr at 2.45–2.82 Å
O ×18 at 0.2422 0.0075 0.3792; neighbours 1 V at 1.70 Å, 3 Sr at 2.57–3.03 Å
Volume 711.6 Å³ per formula unit, formation energy -3211 kcal/mol
Same arrangement of atoms: Ca9FeP7O28, Ca9CrP7O28, Sr9LuV7O28, Ca9InP7O28